# Crystal structures (computed, machine-learned potential, ±0.05 eV per atom)

Na4Fe2C4SO16
Space group Fddd (No. 70), 216 atoms in the conventional cell, origin choice 2
Cell: a = 13.519 Å, b = 13.600 Å, c = 14.127 Å
Na ×16 at 0.6250 0.3343 0.1250; neighbours 6 O at 2.32–2.46 Å
Na ×16 at 0.8347 0.1250 0.1250; neighbours 6 O at 2.31–2.51 Å
Fe ×16 at 0.5000 0.5000 0.0000; neighbours 6 O at 1.99–2.01 Å
C ×32 at 0.7838 0.2851 0.2897; neighbours 3 O at 1.27 Å
S ×8 at 0.3750 0.8750 0.8750; neighbours 4 O at 1.48 Å
O ×32 at 0.2668 0.8554 0.2317; neighbours 1 C at 1.28 Å, 1 Fe at 2.00 Å, 1 Na at 2.46 Å
O ×32 at 0.9388 0.8114 0.3161; neighbours 1 S at 1.48 Å, 2 Na at 2.31 Å
O ×32 at 0.2287 0.7731 0.3621; neighbours 1 C at 1.27 Å, 1 Fe at 1.99 Å, 1 Na at 2.40 Å
O ×32 at 0.1053 0.9748 0.2267; neighbours 1 C at 1.29 Å, 1 Fe at 2.01 Å, 2 Na at 2.41–2.51 Å
Volume 324.6 Å³ per formula unit, formation energy -47.41 eV per formula unit

Na2FeSiCO7
Space group P2_1/m (No. 11), 24 atoms in the conventional cell
Cell: a = 5.232 Å, b = 6.270 Å, c = 9.000 Å, β = 91.30 °
Na ×4 at 0.2258 0.5053 0.2697; neighbours 6 O at 2.21–2.78 Å
Fe ×2 at 0.7835 0.2500 0.1449; neighbours 6 O at 1.82–2.21 Å
Si ×2 at 0.7058 0.7500 0.0634; neighbours 4 O at 1.60–1.66 Å
C ×2 at 0.7099 0.2500 0.4196; neighbours 3 O at 1.24–1.32 Å
O ×2 at 0.2942 0.7500 0.4428; neighbours 1 C at 1.24 Å, 2 Na at 2.21 Å
O ×2 at 0.9279 0.2500 0.3487; neighbours 1 C at 1.32 Å, 1 Fe at 1.97 Å, 2 Na at 2.36 Å
O ×2 at 0.5148 0.2500 0.3313; neighbours 1 C at 1.28 Å, 1 Fe at 2.21 Å, 2 Na at 2.26 Å
O ×4 at 0.7769 0.9560 0.1666; neighbours 1 Si at 1.63 Å, 1 Fe at 1.85 Å, 1 Na at 2.52 Å
O ×2 at 0.1458 0.2500 0.0896; neighbours 1 Si at 1.60 Å, 1 Fe at 1.97 Å, 2 Na at 2.31 Å
O ×2 at 0.3920 0.7500 0.0326; neighbours 1 Si at 1.66 Å, 1 Fe at 1.82 Å, 2 Na at 2.78 Å
Volume 147.6 Å³ per formula unit, formation energy -24.25 eV per formula unit

FeNb4C2S4
Space group P2/m (No. 10), 11 atoms in the conventional cell
Cell: a = 5.715 Å, b = 3.299 Å, c = 8.799 Å, β = 102.11 °
Nb ×2 at 0.8705 0.5000 0.1334; neighbours 3 C at 2.19–2.24 Å, 3 S at 2.51–2.54 Å
Nb ×2 at 0.3819 0.0000 0.1320; neighbours 3 C at 2.20–2.25 Å, 3 S at 2.52–2.55 Å
Fe ×1 at 0.5000 0.0000 0.5000; neighbours 6 S at 2.41–2.44 Å
C ×1 at 0.0000 0.0000 0.0000; neighbours 6 Nb at 2.24 Å
C ×1 at 0.5000 0.5000 0.0000; neighbours 6 Nb at 2.19 Å
S ×2 at 0.7317 0.5000 0.6739; neighbours 2 Fe at 2.44 Å, 3 Nb at 2.54–2.55 Å
S ×2 at 0.2246 0.0000 0.6735; neighbours 1 Fe at 2.41 Å, 3 Nb at 2.51–2.52 Å
Volume 162.2 Å³ per formula unit, formation energy -10.53 eV per formula unit

Nd2Fe17C3
Space group R-3m (No. 166), 66 atoms in the conventional cell
Cell: a = 8.742 Å, c = 12.473 Å
Nd ×6 at 0.6667 0.3333 0.9885; neighbours 3 C at 2.53 Å, 19 Fe at 3.11–3.36 Å, 1 Nd at 3.87 Å
Fe ×9 at 0.8333 0.1667 0.1667; neighbours 10 Fe at 2.45–2.68 Å, 2 Nd at 3.36 Å
Fe ×18 at 0.6171 0.9504 0.6667; neighbours 1 C at 1.89 Å, 10 Fe at 2.45–2.75 Å, 2 Nd at 3.16 Å
Fe ×18 at 0.0102 0.5051 0.8462; neighbours 1 C at 1.92 Å, 9 Fe at 2.49–2.69 Å, 3 Nd at 3.15–3.34 Å
Fe ×6 at 0.6667 0.3333 0.2381; neighbours 13 Fe at 2.38–2.75 Å, 1 Nd at 3.11 Å
C ×9 at 0.8333 0.1667 0.6667; neighbours 4 Fe at 1.89–1.92 Å, 2 Nd at 2.53 Å
Volume 275.2 Å³ per formula unit, formation energy -0.63 eV per formula unit
Same arrangement of atoms: Tb2Fe17C3, Lu2Fe17C3, Gd2Mn17C3, Er2Fe17C3

Nd2Fe2Si2C
Space group C2/m (No. 12), 14 atoms in the conventional cell
Cell: a = 10.778 Å, b = 3.997 Å, c = 6.951 Å, β = 129.98 °
Nd ×4 at 0.9391 0.0000 0.2037; neighbours 2 C at 2.63 Å, 6 Si at 3.05–3.49 Å, 6 Fe at 3.07–3.32 Å, 6 Nd at 3.43–4.00 Å
Fe ×4 at 0.8005 0.5000 0.4097; neighbours 1 C at 1.81 Å, 3 Si at 2.32 Å, 2 Fe at 2.92 Å, 6 Nd at 3.07–3.32 Å
Si ×4 at 0.6652 0.0000 0.2246; neighbours 3 Fe at 2.32 Å, 6 Nd at 3.05–3.49 Å
C ×2 at 0.0000 0.5000 0.5000; neighbours 2 Fe at 1.81 Å, 4 Nd at 2.63 Å
Volume 114.7 Å³ per formula unit, formation energy -4.40 eV per formula unit

NdTiFe11C
Space group Imm2 (No. 44), 28 atoms in the conventional cell
Cell: a = 4.910 Å, b = 8.587 Å, c = 8.510 Å
Nd ×2 at 0.5000 0.5000 0.5064; neighbours 2 C at 2.46 Å, 19 Fe at 2.98–3.31 Å, 1 Ti at 3.17 Å, 2 Nd at 4.91 Å
Ti ×2 at 0.5000 0.5000 0.1333; neighbours 13 Fe at 2.35–2.96 Å, 1 Nd at 3.17 Å
Fe ×2 at 0.0000 0.5000 0.7265; neighbours 1 C at 1.91 Å, 10 Fe at 2.47–2.72 Å, 2 Nd at 3.09 Å
Fe ×2 at 0.0000 0.5000 0.2763; neighbours 1 C at 1.92 Å, 8 Fe at 2.50–2.68 Å, 2 Ti at 2.74 Å, 2 Nd at 3.14 Å
Fe ×4 at 0.5000 0.7790 0.9978; neighbours 1 C at 1.90 Å, 9 Fe at 2.45–2.73 Å, 1 Ti at 2.66 Å, 2 Nd at 3.10 Å
Fe ×8 at 0.7489 0.7479 0.7509; neighbours 9 Fe at 2.44–2.64 Å, 1 Ti at 2.68 Å, 2 Nd at 3.22–3.31 Å
Fe ×2 at 0.5000 0.5000 0.8571; neighbours 1 Ti at 2.35 Å, 12 Fe at 2.62–2.99 Å, 1 Nd at 2.98 Å
Fe ×4 at 0.0000 0.3594 0.9999; neighbours 11 Fe at 2.41–2.99 Å, 2 Ti at 2.96 Å, 1 Nd at 3.09 Å
C ×2 at 0.0000 0.5000 0.5015; neighbours 4 Fe at 1.90–1.92 Å, 2 Nd at 2.46 Å
Volume 179.4 Å³ per formula unit, formation energy -0.42 eV per formula unit

Fe2NiC
Space group Pnma (No. 62), 16 atoms in the conventional cell
Cell: a = 5.096 Å, b = 6.619 Å, c = 4.457 Å
Fe ×8 at 0.1763 0.0683 0.1669; neighbours 3 C at 2.02–2.33 Å, 6 Fe at 2.41–2.65 Å, 5 Ni at 2.50–2.66 Å
Ni ×4 at 0.0383 0.2500 0.6573; neighbours 2 C at 1.94 Å, 10 Fe at 2.50–2.66 Å, 2 Ni at 2.68 Å
C ×4 at 0.8753 0.2500 0.0505; neighbours 2 Ni at 1.94 Å, 6 Fe at 2.02–2.33 Å
Volume 37.6 Å³ per formula unit, formation energy 0.42 eV per formula unit

FeC2O6
Space group P-1 (No. 2), 9 atoms in the conventional cell
Cell: a = 4.525 Å, b = 4.627 Å, c = 4.860 Å, α = 88.24 °, β = 89.56 °, γ = 61.70 °
Fe ×1 at 0.5000 0.5000 0.5000; neighbours 6 O at 1.89–2.05 Å
C ×2 at 0.8425 0.8332 0.2749; neighbours 3 O at 1.25–1.30 Å
O ×2 at 0.4237 0.2047 0.7280; neighbours 1 C at 1.30 Å, 1 Fe at 1.89 Å
O ×2 at 0.8148 0.1151 0.2652; neighbours 1 C at 1.25 Å, 1 Fe at 2.05 Å
O ×2 at 0.1303 0.5703 0.2783; neighbours 1 C at 1.29 Å, 1 Fe at 1.89 Å
Volume 89.5 Å³ per formula unit, formation energy -11.30 eV per formula unit